# Crystal structures (calculated, from a machine-learned potential, ±0.04 eV per atom)

### Sr2HoUO6
Space group Fm-3m (No. 225), 40 atoms in the conventional cell
Cell: a = 8.616 Å
Sr ×8; neighbours 12 O at 3.05 Å
Ho ×4; neighbours 6 O at 2.19 Å
U ×4; neighbours 6 O at 2.12 Å
O ×24; neighbours 1 U at 2.12 Å, 1 Ho at 2.19 Å, 4 Sr at 3.05 Å
Volume 159.9 Å³ per formula unit, formation energy −34.78 eV per formula unit
Same arrangement of atoms: Ba2InSbO6, Ba2SmSeO6, Rb2AgSbBr6, Cs2CuPrCl6

---

### CsRbO3
Space group Pm-3m (No. 221), 5 atoms in the conventional cell
Cell: a = 4.453 Å
Cs ×1; neighbours 6 O at 2.23 Å
Rb ×1; neighbours 12 O at 3.15 Å
O ×3; neighbours 2 Cs at 2.23 Å, 4 Rb at 3.15 Å
Volume 88.3 Å³ per formula unit, formation energy −0.32 eV per formula unit
Same arrangement of atoms: AcGaO3, KRuO3, YbTcO3, TiUO3

---

### MgMn4O9
Space group P4/n (No. 85), 28 atoms in the conventional cell
Cell: a = 8.301 Å, c = 4.393 Å
Mg ×2; neighbours 8 O at 2.12–2.47 Å
Mn ×8; neighbours 5 O at 1.67–1.98 Å, 1 Mn at 2.80 Å
O ×2; neighbours 4 Mn at 1.98 Å
O ×8; neighbours 1 Mn at 1.67 Å, 1 Mg at 2.12 Å
O ×8; neighbours 3 Mn at 1.85–1.92 Å, 1 Mg at 2.47 Å
Volume 151.3 Å³ per formula unit, formation energy −23.33 eV per formula unit